Crystal structures (calculated, from a machine-learned potential, ±5 kJ/mol per atom)

### TiTeO3F2
Space group P2_1/c (No. 14), 56 atoms in the conventional cell
Cell: a = 6.490 Å, b = 7.387 Å, c = 17.626 Å, β = 111.55 °
Ti ×4 at 0.1197 0.9170 0.3696; neighbours 3 O at 1.80–1.93 Å, 3 F at 1.83–2.01 Å
Ti ×4 at 0.1250 0.1073 0.8693; neighbours 3 O at 1.81–1.94 Å, 3 F at 1.83–2.01 Å
Te ×4 at 0.6339 0.1569 0.3635; neighbours 3 O at 1.87–1.91 Å
Te ×4 at 0.5927 0.8449 0.8644; neighbours 3 O at 1.87–1.90 Å
O ×4 at 0.4647 0.1663 0.2494; neighbours 2 Te at 1.90 Å
O ×4 at 0.8169 0.9648 0.3584; neighbours 1 Te at 1.87 Å, 1 Ti at 1.93 Å
O ×4 at 0.3974 0.0360 0.8578; neighbours 1 Te at 1.87 Å, 1 Ti at 1.93 Å
O ×4 at 0.8277 0.3473 0.3663; neighbours 1 Te at 1.88 Å, 1 Ti at 1.94 Å
O ×4 at 0.4037 0.6562 0.8684; neighbours 1 Te at 1.88 Å, 1 Ti at 1.93 Å
O ×4 at 0.1878 0.1541 0.3703; neighbours 2 Ti at 1.80 Å
F ×4 at 0.0094 0.9012 0.2504; neighbours 2 Ti at 1.96 Å
F ×4 at 0.2015 0.8880 0.4802; neighbours 1 Ti at 1.83 Å
F ×4 at 0.2437 0.0745 0.9796; neighbours 1 Ti at 1.83 Å
F ×4 at 0.0343 0.8461 0.8599; neighbours 2 Ti at 2.01 Å
Volume 98.2 Å³ per formula unit, formation energy -1665 kJ/mol

### Na6Ca6Zr2SiS11O48
Space group P1 (No. 1), 222 atoms in the conventional cell
Cell: a = 8.961 Å, b = 15.333 Å, c = 22.688 Å, α = 90.03 °, β = 90.39 °, γ = 90.29 °
Na: neighbours 5 to 8 O at 2.19–3.00 Å
Ca: neighbours 6 to 8 O at 2.13–3.10 Å
Zr: neighbours 6 O at 1.88–2.24 Å
Si: neighbours 4 O at 1.57–1.69 Å
S: neighbours 4 O at 1.44–1.52 Å
O: neighbours 0 to 1 S at 1.44–1.52 Å, 0 to 2 Ca at 2.13–3.10 Å, 0 to 3 Na at 2.19–3.00 Å, 0 to 1 Si at 1.57–1.69 Å, 0 to 1 Zr at 1.88–2.24 Å
Volume 1039.1 Å³ per formula unit, formation energy -16866 kJ/mol

### LiCu2S3O12
Space group P2_1/c (No. 14), 72 atoms in the conventional cell
Cell: a = 8.070 Å, b = 8.408 Å, c = 14.344 Å, β = 123.02 °
Li ×4 at 0.6048 0.7083 0.8095; neighbours 4 O at 1.93–1.99 Å
Cu ×4 at 0.1451 0.9655 0.3890; neighbours 6 O at 1.93–2.02 Å
Cu ×4 at 0.3424 0.5294 0.6045; neighbours 6 O at 1.96–2.37 Å
S ×4 at 0.4729 0.2483 0.5074; neighbours 4 O at 1.45–1.49 Å
S ×4 at 0.0575 0.1249 0.1608; neighbours 4 O at 1.43–1.49 Å
S ×4 at 0.7594 0.3817 0.8631; neighbours 4 O at 1.45–1.49 Å
O ×4 at 0.4972 0.6293 0.5528; neighbours 1 S at 1.45 Å, 1 Cu at 1.96 Å
O ×4 at 0.0305 0.6241 0.0986; neighbours 1 S at 1.47 Å, 1 Cu at 2.02 Å
O ×4 at 0.7367 0.9054 0.8087; neighbours 1 S at 1.49 Å, 1 Li at 1.97 Å, 1 Cu at 1.98 Å
O ×4 at 0.3383 0.8143 0.3955; neighbours 1 S at 1.49 Å, 1 Cu at 1.97 Å
O ×4 at 0.3510 0.1242 0.4276; neighbours 1 S at 1.46 Å, 1 Cu at 1.96 Å
O ×4 at 0.0562 0.2986 0.1796; neighbours 1 S at 1.49 Å, 1 Cu at 1.96 Å
O ×4 at 0.9170 0.0846 0.0466; neighbours 1 S at 1.43 Å, 1 Cu at 2.09 Å
O ×4 at 0.6502 0.4976 0.7749; neighbours 1 S at 1.45 Å, 1 Li at 1.93 Å, 1 Cu at 2.37 Å
O ×4 at 0.3695 0.3134 0.5586; neighbours 1 S at 1.48 Å, 1 Cu at 1.98 Å, 1 Li at 1.99 Å
O ×4 at 0.6689 0.2226 0.8201; neighbours 1 S at 1.49 Å, 1 Li at 1.97 Å, 1 Cu at 1.98 Å
O ×4 at 0.7345 0.4226 0.9547; neighbours 1 S at 1.48 Å, 1 Cu at 1.93 Å
O ×4 at 0.0171 0.0297 0.2322; neighbours 1 S at 1.47 Å, 1 Cu at 1.97 Å
Volume 204.0 Å³ per formula unit, formation energy -2383 kJ/mol

### Ru3H16C6Cl6O14
Space group P-1 (No. 2), 45 atoms in the conventional cell
Cell: a = 6.306 Å, b = 6.972 Å, c = 14.483 Å, α = 81.92 °, β = 82.48 °, γ = 65.67 °
H ×2 at 0.6990 0.6977 0.3643; neighbours 1 O at 0.97 Å
H ×2 at 0.5412 0.5760 0.3751; neighbours 1 O at 0.97 Å
H ×2 at 0.3788 0.8307 0.6009; neighbours 1 O at 0.96 Å
H ×2 at 0.4557 0.8007 0.4949; neighbours 1 O at 0.98 Å
H ×2 at 0.9506 0.9652 0.6847; neighbours 1 O at 0.97 Å
H ×2 at 0.8266 0.8361 0.6536; neighbours 1 O at 0.97 Å
H ×2 at 0.9153 0.3527 0.5756; neighbours 1 O at 0.97 Å
H ×2 at 0.8442 0.4184 0.4741; neighbours 1 O at 0.98 Å
Ru ×1 at 0.0000 0.0000 0.5000; neighbours 6 O at 2.09–2.11 Å
Ru ×2 at 0.8578 0.3864 0.8281; neighbours 3 C at 1.89–1.92 Å, 3 Cl at 2.41–2.43 Å
C ×2 at 0.6228 0.6006 0.8960; neighbours 1 O at 1.14 Å, 1 Ru at 1.90 Å
C ×2 at 0.0164 0.2435 0.9357; neighbours 1 O at 1.13 Å, 1 Ru at 1.89 Å
C ×2 at 0.6765 0.2192 0.8419; neighbours 1 O at 1.13 Å, 1 Ru at 1.92 Å
Cl ×2 at 0.6862 0.5700 0.6834; neighbours 1 Ru at 2.43 Å
Cl ×2 at 0.1558 0.1163 0.7387; neighbours 1 Ru at 2.43 Å
Cl ×2 at 0.0989 0.5838 0.8072; neighbours 1 Ru at 2.41 Å
O ×2 at 0.6295 0.6207 0.4108; neighbours 2 H at 0.97 Å
O ×2 at 0.3417 0.8956 0.5385; neighbours 2 H at 0.96 Å, 1 Ru at 2.10 Å
O ×2 at 0.8534 0.9648 0.6380; neighbours 2 H at 0.97 Å, 1 Ru at 2.11 Å
O ×2 at 0.9601 0.3084 0.5129; neighbours 2 H at 0.97 Å, 1 Ru at 2.09 Å
O ×2 at 0.4818 0.7258 0.9379; neighbours 1 C at 1.14 Å
O ×2 at 0.1195 0.1574 0.9984; neighbours 1 C at 1.13 Å
O ×2 at 0.5762 0.1145 0.8511; neighbours 1 C at 1.13 Å
Volume 572.5 Å³ per formula unit, formation energy -4254 kJ/mol